# Median bond lengths in relaxed crystals (computed)

bond,neighbours,"average length, median (Å)","average length, middle 80% (Å)",crystals,example
In(III)–S,4,2.45,2.44–2.47,36,In2S3
In(III)–S,6,2.61,2.58–2.64,35,NaIn3S5

# Mixtures of solids and their lowest-energy products at 0 K

In2S3 + PdS: no products of lower energy found

CsBr + Tl: no products of lower energy found

In2S3 + Ir2S3: no products of lower energy found
14 SnTe + 13 Ru -> 2 Ru3Sn7 + 7 RuTe2   −5.95 ± 1.5 eV

# Reactions of solids, 0 K

5 In2S3 + 3 Tb2S3 -> 2 Tb3In5S12   -2 ± 90 kJ/mol
LiF + RbF -> RbLiF2   1 ± 3 kJ/mol
3 GeO2 + 2 Bi2O3 -> Bi4Ge3O12   -72 ± 30 kJ/mol
UO3 + CO2 -> UCO5   -44 ± 11 kJ/mol
SiS2 + Li2S -> Li2SiS3   -45 ± 13 kJ/mol
3 Ag2S + K2S -> 2 KAg3S2   -90 ± 30 kJ/mol
2 KCl + HgCl2 -> K2HgCl4   -7 ± 5 kJ/mol
5 Al2O3 + 3 Dy2O3 -> 2 Dy3Al5O12   -223 ± 60 kJ/mol
2 GeO2 + 5 Cs2O -> Cs10Ge2O9   -654 ± 30 kJ/mol
Yb2Se3 + La2Se3 -> 2 LaYbSe3   -25 ± 30 kJ/mol